## Crystal structures (calculated, ±1.2 kcal/mol per atom)

Mg2Ga
Space group C2/m (No. 12), 12 atoms in the conventional cell
Cell: a = 10.989 Å, b = 3.114 Å, c = 7.479 Å, β = 109.48 °
Mg ×4 at 0.1663 0.0000 0.6199
Mg ×4 at 0.3609 0.5000 0.9735
Ga ×4 at 0.4563 0.0000 0.7152
Volume 60.3 Å³ per formula unit, formation energy -6 kcal/mol

Ce2Ge3O9
Space group P-1 (No. 2), 28 atoms in the conventional cell
Cell: a = 5.686 Å, b = 7.647 Å, c = 8.723 Å, α = 108.02 °, β = 108.40 °, γ = 91.26 °
Ce ×2 at 0.8704 0.8018 0.7847
Ce ×2 at 0.1891 0.8160 0.4159
Ge ×2 at 0.7616 0.4862 0.9971
Ge ×2 at 0.5719 0.9262 0.1470
Ge ×2 at 0.6634 0.5124 0.3395
O ×2 at 0.7095 0.0079 0.0012
O ×2 at 0.0093 0.6766 0.0459
O ×2 at 0.5329 0.6725 0.0458
O ×2 at 0.8685 0.4808 0.2204
O ×2 at 0.5961 0.3151 0.3790
O ×2 at 0.8779 0.9889 0.3038
O ×2 at 0.3529 0.5386 0.2343
O ×2 at 0.5811 0.0302 0.6952
O ×2 at 0.8282 0.7102 0.5001
Volume 169.6 Å³ per formula unit, formation energy -882 kcal/mol